Crystal structures of AgCNS (calculated, from a machine-learned potential, ±0.6 kcal/mol)

a) Pnnm, 80.2 Å³ per formula unit, relative energy 0.3 kcal/mol
   Ag: 1 N at 2.20 Å, 3 S at 2.58–2.70 Å
   C: 1 N at 1.17 Å, 1 S at 1.67 Å
   S: 1 C at 1.67 Å, 3 Ag at 2.58–2.70 Å
   N: 1 C at 1.17 Å, 1 Ag at 2.20 Å
b) C2/c, 69.7 Å³ per formula unit, relative energy 0.0 kcal/mol
   Ag: 1 N at 2.16 Å, 3 S at 2.46–2.97 Å
   C: 1 N at 1.16 Å, 1 S at 1.66 Å
   S: 1 C at 1.66 Å, 3 Ag at 2.46–2.97 Å
   N: 1 C at 1.16 Å, 1 Ag at 2.16 Å

---

Relaxed crystal structures (±0.05 eV per atom)

### AgCN3O2
Space group Pbcm (No. 57), 28 atoms in the conventional cell
Cell: a = 5.490 Å, b = 12.436 Å, c = 5.588 Å
Ag ×4 at 0.4677 0.7036 0.7500
C ×4 at 0.6733 0.0371 0.2500
N ×4 at 0.6143 0.3732 0.7500
N ×4 at 0.7177 0.9329 0.2500
N ×4 at 0.0399 0.4101 0.2500
O ×4 at 0.8883 0.0170 0.7500
O ×4 at 0.0121 0.8138 0.2500
Volume 95.4 Å³ per formula unit, formation energy 1.79 eV per formula unit

### C3N4
Space group P-6m2 (No. 187), 14 atoms in the conventional cell
Cell: a = 7.077 Å, c = 3.455 Å
C ×3 at 0.4528 0.5472 0.0000
C ×3 at 0.4411 0.2206 0.0000
N ×1 at 0.3333 0.6667 0.0000
N ×6 at 0.3359 0.3310 0.0000
N ×1 at 0.6667 0.3333 0.0000
Volume 74.9 Å³ per formula unit, formation energy 3.21 eV per formula unit

### CaMg6Mn
Space group Amm2 (No. 38), 16 atoms in the conventional cell
Cell: a = 5.155 Å, b = 6.574 Å, c = 11.296 Å
Ca ×2 at 0.0000 0.5000 0.3347
Mg ×4 at 0.0000 0.7449 0.0819
Mg ×4 at 0.5000 0.7352 0.9158
Mg ×2 at 0.5000 0.5000 0.1609
Mg ×2 at 0.5000 0.5000 0.6702
Mn ×2 at 0.0000 0.5000 0.8397
Volume 191.4 Å³ per formula unit, formation energy 0.71 eV per formula unit

---

Relaxed crystal structures (±3 kJ/mol per atom)

### Ag3C2N2O6
Space group P2_1 (No. 4), 26 atoms in the conventional cell
Cell: a = 5.114 Å, b = 11.757 Å, c = 5.924 Å, β = 98.51 °
Ag ×2 at 0.7458 0.0247 0.7075; neighbours 2 C at 2.04–2.07 Å, 1 O at 2.65 Å
Ag ×2 at 0.9001 0.6122 0.5872; neighbours 1 C at 2.20 Å, 4 O at 2.43–2.69 Å
Ag ×2 at 0.4322 0.3980 0.9141; neighbours 1 C at 2.07 Å, 4 O at 2.27–2.48 Å
C ×2 at 0.1473 0.0126 0.7302; neighbours 1 C at 1.26 Å, 2 Ag at 2.04–2.20 Å
C ×2 at 0.3828 0.9857 0.8043; neighbours 1 C at 1.26 Å, 2 Ag at 2.07 Å
N ×2 at 0.9210 0.3237 0.6793; neighbours 3 O at 1.23–1.28 Å
N ×2 at 0.4465 0.6686 0.8267; neighbours 3 O at 1.24–1.27 Å
O ×2 at 0.5253 0.0793 0.2890; neighbours 1 N at 1.27 Å, 3 Ag at 2.43–2.65 Å
O ×2 at 0.1152 0.9033 0.1874; neighbours 1 N at 1.26 Å, 1 Ag at 2.48 Å
O ×2 at 0.1551 0.3072 0.6363; neighbours 1 N at 1.28 Å, 2 Ag at 2.27–2.64 Å
O ×2 at 0.2308 0.6899 0.8885; neighbours 1 N at 1.24 Å, 1 Ag at 2.45 Å
O ×2 at 0.7378 0.2632 0.5922; neighbours 1 N at 1.23 Å
O ×2 at 0.6428 0.7317 0.8741; neighbours 1 N at 1.25 Å, 2 Ag at 2.38–2.69 Å
Volume 176.1 Å³ per formula unit, formation energy 238 kJ/mol

### Ag2SrC4N4O2
Space group Pbcm (No. 57), 52 atoms in the conventional cell
Cell: a = 7.760 Å, b = 7.302 Å, c = 17.837 Å
Sr ×4 at 0.1303 0.2764 0.2500; neighbours 6 N at 2.53–2.74 Å, 2 O at 2.91–2.98 Å
Ag ×4 at 0.5000 0.5000 0.0000; neighbours 2 C at 2.05 Å, 2 Ag at 3.43 Å
Ag ×4 at 0.8745 0.2500 0.0000; neighbours 2 C at 2.06 Å, 2 Ag at 3.43 Å
C ×8 at 0.6023 0.8786 0.5935; neighbours 1 N at 1.16 Å, 1 Ag at 2.05 Å
C ×8 at 0.1027 0.8738 0.6033; neighbours 1 N at 1.17 Å, 1 Ag at 2.06 Å
N ×8 at 0.6623 0.8095 0.6462; neighbours 1 C at 1.16 Å, 1 Sr at 2.53 Å
N ×8 at 0.0754 0.9388 0.6618; neighbours 1 C at 1.17 Å, 2 Sr at 2.64–2.74 Å
O ×4 at 0.7684 0.3832 0.2500; neighbours 1 O at 1.20 Å, 2 Sr at 2.91–2.98 Å
O ×4 at 0.3669 0.8033 0.2500; neighbours 1 O at 1.20 Å
Volume 252.7 Å³ per formula unit, formation energy 1 kJ/mol

### Rb2AgC3N3S3
Space group P2_1/c (No. 14), 48 atoms in the conventional cell
Cell: a = 9.073 Å, b = 15.814 Å, c = 7.725 Å, β = 107.28 °
Rb ×4 at 0.3546 0.0056 0.6750; neighbours 5 N at 2.93–3.09 Å, 3 S at 3.49–4.05 Å
Rb ×4 at 0.1926 0.1565 0.0346; neighbours 4 N at 2.96–3.04 Å, 4 S at 3.42–4.17 Å
Ag ×4 at 0.7558 0.2426 0.7631; neighbours 4 S at 2.52–2.67 Å
C ×4 at 0.0600 0.1506 0.4965; neighbours 1 N at 1.17 Å, 1 S at 1.66 Å
C ×4 at 0.2536 0.5484 0.6278; neighbours 1 N at 1.17 Å, 1 S at 1.65 Å
C ×4 at 0.4778 0.1880 0.4221; neighbours 1 N at 1.17 Å, 1 S at 1.66 Å
S ×4 at 0.4469 0.7845 0.0533; neighbours 1 C at 1.66 Å, 2 Ag at 2.67 Å, 2 Rb at 3.65–4.05 Å
S ×4 at 0.1525 0.9095 0.2523; neighbours 1 C at 1.65 Å, 1 Ag at 2.56 Å, 2 Rb at 3.42–3.58 Å
S ×4 at 0.9363 0.1331 0.2939; neighbours 1 C at 1.66 Å, 1 Ag at 2.52 Å, 3 Rb at 3.49–4.17 Å
N ×4 at 0.8501 0.6622 0.8608; neighbours 1 C at 1.17 Å, 3 Rb at 2.96–3.06 Å
N ×4 at 0.6757 0.4831 0.4601; neighbours 1 C at 1.17 Å, 3 Rb at 2.93–3.09 Å
N ×4 at 0.4224 0.1203 0.4024; neighbours 1 C at 1.17 Å, 3 Rb at 2.98–3.04 Å
Volume 264.6 Å³ per formula unit, formation energy -324 kJ/mol

### AgC2N3S2
Space group P-1 (No. 2), 32 atoms in the conventional cell
Cell: a = 3.961 Å, b = 5.467 Å, c = 27.686 Å, α = 91.65 °, β = 92.07 °, γ = 91.82 °
Ag ×2 at 0.2437 0.6984 0.3109; neighbours 2 N at 2.34–2.51 Å, 3 S at 2.61–2.78 Å
Ag ×2 at 0.5678 0.1922 0.1932; neighbours 2 N at 2.33–2.74 Å, 3 S at 2.57–2.80 Å
C ×2 at 0.9119 0.6919 0.4122; neighbours 1 N at 1.17 Å, 1 S at 1.95 Å
C ×2 at 0.4541 0.2092 0.0874; neighbours 1 N at 1.17 Å, 1 S at 1.96 Å
C ×2 at 0.6392 0.2039 0.3157; neighbours 1 N at 1.17 Å, 1 S at 1.65 Å
C ×2 at 0.1571 0.6967 0.1866; neighbours 1 N at 1.17 Å, 1 S at 1.66 Å
S ×2 at 0.6460 0.4243 0.4388; neighbours 1 N at 1.46 Å, 1 C at 1.95 Å
S ×2 at 0.1780 0.9277 0.0623; neighbours 1 N at 1.46 Å, 1 C at 1.96 Å
S ×2 at 0.7393 0.9708 0.2802; neighbours 1 C at 1.65 Å, 3 Ag at 2.61–2.80 Å
S ×2 at 0.0789 0.4656 0.2224; neighbours 1 C at 1.66 Å, 3 Ag at 2.57–2.78 Å
N ×2 at 0.1174 0.8203 0.3962; neighbours 1 C at 1.17 Å, 1 Ag at 2.51 Å
N ×2 at 0.6621 0.3519 0.1016; neighbours 1 C at 1.17 Å, 1 Ag at 2.74 Å
N ×2 at 0.5588 0.3731 0.3392; neighbours 1 C at 1.17 Å, 1 Ag at 2.34 Å
N ×2 at 0.2205 0.8662 0.1631; neighbours 1 C at 1.17 Å, 1 Ag at 2.33 Å
N ×2 at 0.8637 0.2754 0.4689; neighbours 1 S at 1.46 Å
N ×2 at 0.3716 0.7796 0.0292; neighbours 1 S at 1.46 Å
Volume 149.6 Å³ per formula unit, formation energy 543 kJ/mol

### AgCNS
Space group C2/c (No. 15), 32 atoms in the conventional cell
Cell: a = 8.786 Å, b = 7.916 Å, c = 8.027 Å, β = 93.22 °
Ag ×8 at 0.6028 0.8567 0.0965; neighbours 1 N at 2.16 Å, 3 S at 2.46–2.97 Å
C ×8 at 0.8548 0.8978 0.3943; neighbours 1 N at 1.16 Å, 1 S at 1.66 Å
S ×8 at 0.7360 0.0389 0.3058; neighbours 1 C at 1.66 Å, 3 Ag at 2.46–2.97 Å
N ×8 at 0.4391 0.3004 0.4570; neighbours 1 C at 1.16 Å, 1 Ag at 2.16 Å
Volume 69.7 Å³ per formula unit, formation energy 92 kJ/mol

### AgCNS
Space group Pnnm (No. 58), 16 atoms in the conventional cell
Cell: a = 6.956 Å, b = 11.218 Å, c = 4.110 Å
Ag ×4 at 0.3309 0.1450 0.5000; neighbours 1 N at 2.20 Å, 3 S at 2.58–2.70 Å
C ×4 at 0.3513 0.3709 0.0000; neighbours 1 N at 1.17 Å, 1 S at 1.67 Å
S ×4 at 0.4832 0.2471 0.0000; neighbours 1 C at 1.67 Å, 3 Ag at 2.58–2.70 Å
N ×4 at 0.2567 0.4567 0.0000; neighbours 1 C at 1.17 Å, 1 Ag at 2.20 Å
Volume 80.2 Å³ per formula unit, formation energy 93 kJ/mol

### AgWC9N3S4
Space group P2_1 (No. 4), 36 atoms in the conventional cell
Cell: a = 9.897 Å, b = 7.151 Å, c = 10.357 Å, β = 96.09 °
Ag ×2 at 0.8809 0.7127 0.2247; neighbours 2 C at 2.12–2.17 Å, 2 S at 2.56–2.79 Å
W ×2 at 0.5892 0.6307 0.1825; neighbours 1 C at 2.12 Å, 4 S at 2.12–2.45 Å
C ×2 at 0.0382 0.8290 0.3551; neighbours 1 N at 1.17 Å, 1 Ag at 2.12 Å
C ×2 at 0.0761 0.1721 0.9749; neighbours 1 N at 1.34 Å, 1 C at 1.46 Å, 1 Ag at 2.17 Å
C ×2 at 0.0075 0.1429 0.0908; neighbours 1 N at 1.38 Å, 1 C at 1.46 Å
C ×2 at 0.1936 0.3949 0.1416; neighbours 1 C at 1.22 Å, 1 N at 1.31 Å
C ×2 at 0.2719 0.5140 0.1904; neighbours 1 C at 1.22 Å, 1 S at 1.65 Å
C ×2 at 0.3357 0.1307 0.4232; neighbours 1 C at 1.21 Å, 1 N at 1.32 Å
C ×2 at 0.5945 0.3810 0.2936; neighbours 1 C at 1.28 Å, 1 S at 1.72 Å, 1 W at 2.12 Å
C ×2 at 0.5195 0.2935 0.3665; neighbours 1 N at 1.25 Å, 1 C at 1.28 Å
C ×2 at 0.2332 0.0370 0.4202; neighbours 1 C at 1.21 Å, 1 N at 1.31 Å
S ×2 at 0.6662 0.8905 0.2698; neighbours 1 W at 2.17 Å, 1 Ag at 2.56 Å
S ×2 at 0.7401 0.3736 0.2171; neighbours 1 C at 1.72 Å, 1 W at 2.37 Å, 1 Ag at 2.79 Å
S ×2 at 0.5389 0.6490 0.9786; neighbours 1 W at 2.12 Å
S ×2 at 0.3680 0.6792 0.2635; neighbours 1 C at 1.65 Å, 1 W at 2.45 Å
N ×2 at 0.1291 0.9271 0.3909; neighbours 2 C at 1.17–1.31 Å
N ×2 at 0.1125 0.2675 0.0845; neighbours 3 C at 1.31–1.38 Å
N ×2 at 0.4434 0.2385 0.4477; neighbours 2 C at 1.25–1.32 Å
Volume 364.4 Å³ per formula unit, formation energy 1613 kJ/mol

### Ag2ZnC4N4S4
Space group C2/c (No. 15), 60 atoms in the conventional cell
Cell: a = 19.708 Å, b = 7.685 Å, c = 7.672 Å, β = 96.89 °
Zn ×4 at 0.5000 0.8363 0.2500; neighbours 4 N at 1.96 Å
Ag ×8 at 0.2056 0.9055 0.2741; neighbours 4 S at 2.55–2.67 Å
C ×8 at 0.1272 0.5396 0.1585; neighbours 1 N at 1.16 Å, 1 S at 1.65 Å
C ×8 at 0.0813 0.9431 0.9695; neighbours 1 N at 1.17 Å, 1 S at 1.65 Å
S ×8 at 0.2006 0.6173 0.1082; neighbours 1 C at 1.65 Å, 2 Ag at 2.55 Å
S ×8 at 0.3677 0.3945 0.9631; neighbours 1 C at 1.65 Å, 2 Ag at 2.62–2.67 Å
N ×8 at 0.4549 0.6725 0.0761; neighbours 1 C at 1.17 Å, 1 Zn at 1.97 Å
N ×8 at 0.0747 0.4837 0.1868; neighbours 1 C at 1.16 Å, 1 Zn at 1.96 Å
Volume 288.4 Å³ per formula unit, formation energy 151 kJ/mol

---

Relaxed crystal structures (±5 kJ/mol per atom)

### AgC2N3
Space group Pnma (No. 62), 24 atoms in the conventional cell
Cell: a = 16.173 Å, b = 3.533 Å, c = 5.975 Å
Ag ×4 at 0.5865 0.7500 0.6115
C ×4 at 0.9133 0.7500 0.6106
C ×4 at 0.7806 0.7500 0.4807
N ×4 at 0.2915 0.2500 0.5173
N ×4 at 0.9672 0.7500 0.7405
N ×4 at 0.6398 0.2500 0.9478
Volume 85.3 Å³ per formula unit, formation energy 284 kJ/mol

### K3ErF6
Space group P2_1/c (No. 14), 20 atoms in the conventional cell
Cell: a = 6.249 Å, b = 6.525 Å, c = 10.773 Å, β = 124.23 °
K ×2 at 0.5000 0.5000 0.0000
K ×4 at 0.7234 0.0559 0.2436
Er ×2 at 0.0000 0.5000 0.5000
F ×4 at 0.7524 0.7677 0.4236
F ×4 at 0.8966 0.4377 0.2759
F ×4 at 0.6701 0.3213 0.4486
Volume 181.6 Å³ per formula unit, formation energy -3449 kJ/mol

### HoEr
Space group P-6m2 (No. 187), 2 atoms in the conventional cell
Cell: a = 3.528 Å, c = 5.594 Å
Ho ×1 at 0.6667 0.3333 0.0000
Er ×1 at 0.0000 0.0000 0.5000
Volume 60.3 Å³ per formula unit, formation energy 0 kJ/mol

### VSi2O6
Space group P-1 (No. 2), 18 atoms in the conventional cell
Cell: a = 5.278 Å, b = 6.300 Å, c = 6.437 Å, α = 84.11 °, β = 75.15 °, γ = 76.06 °
V ×2 at 0.7579 0.6040 0.8993
Si ×2 at 0.7470 0.7077 0.3907
Si ×2 at 0.7506 0.1254 0.7832
O ×2 at 0.0466 0.1323 0.6455
O ×2 at 0.5392 0.1497 0.6390
O ×2 at 0.7137 0.5904 0.6245
O ×2 at 0.7748 0.8762 0.8967
O ×2 at 0.6442 0.3131 0.9616
O ×2 at 0.8682 0.5412 0.1883
Volume 100.3 Å³ per formula unit, formation energy -2497 kJ/mol

---

Relaxed crystal structure (±1.2 kcal/mol per atom)

AgH8C4S3O3F3
Space group P2_1/c (No. 14), 176 atoms in the conventional cell
Cell: a = 8.960 Å, b = 21.403 Å, c = 10.966 Å, β = 90.26 °
Ag ×4 at 0.7597 0.7558 0.7483; neighbours 1 O at 2.46 Å, 3 S at 2.54–2.57 Å
Ag ×4 at 0.7353 0.2537 0.8360; neighbours 1 O at 2.49 Å, 3 S at 2.54–2.56 Å
H ×4 at 0.9532 0.2638 0.5637; neighbours 1 C at 1.09 Å
H ×4 at 0.0725 0.3914 0.2152; neighbours 1 C at 1.09 Å
H ×4 at 0.6506 0.5730 0.4585; neighbours 1 C at 1.09 Å
H ×4 at 0.8780 0.1066 0.7572; neighbours 1 C at 1.09 Å
H ×4 at 0.4045 0.3913 0.6825; neighbours 1 C at 1.09 Å
H ×4 at 0.5355 0.3179 0.5495; neighbours 1 C at 1.09 Å
H ×4 at 0.0157 0.3785 0.3698; neighbours 1 C at 1.09 Å
H ×4 at 0.7124 0.0922 0.4353; neighbours 1 C at 1.09 Å
H ×4 at 0.4329 0.8956 0.1281; neighbours 1 C at 1.09 Å
H ×4 at 0.9023 0.1138 0.4119; neighbours 1 C at 1.09 Å
H ×4 at 0.7854 0.5869 0.3423; neighbours 1 C at 1.09 Å
H ×4 at 0.4904 0.8810 0.2825; neighbours 1 C at 1.09 Å
H ×4 at 0.4564 0.2424 0.5306; neighbours 1 C at 1.09 Å
H ×4 at 0.9672 0.8112 0.4607; neighbours 1 C at 1.09 Å
H ×4 at 0.3723 0.1042 0.8296; neighbours 1 C at 1.09 Å
H ×4 at 0.8469 0.0794 0.5534; neighbours 1 C at 1.09 Å
C ×4 at 0.1865 0.6097 0.0213; neighbours 3 H at 1.09 Å, 1 S at 1.81 Å
C ×4 at 0.9866 0.1277 0.7742; neighbours 3 H at 1.09 Å, 1 S at 1.80 Å
C ×4 at 0.2798 0.0496 0.4775; neighbours 3 F at 1.33 Å, 1 S at 1.83 Å
C ×4 at 0.5533 0.7086 0.4944; neighbours 2 H at 1.09 Å, 2 S at 1.80 Å
C ×4 at 0.2241 0.9575 0.8704; neighbours 3 F at 1.33 Å, 1 S at 1.83 Å
C ×4 at 0.5185 0.6246 0.6868; neighbours 3 H at 1.09 Å, 1 S at 1.80 Å
C ×4 at 0.6840 0.8960 0.8851; neighbours 3 H at 1.09 Å, 1 S at 1.81 Å
C ×4 at 0.9447 0.2143 0.5857; neighbours 2 H at 1.09 Å, 2 S at 1.80 Å
S ×4 at 0.7326 0.8199 0.9448; neighbours 2 C at 1.80 Å, 1 Ag at 2.57 Å
S ×4 at 0.5254 0.7926 0.1579; neighbours 2 C at 1.80 Å, 2 Ag at 2.54 Å
S ×4 at 0.0237 0.7892 0.2512; neighbours 2 C at 1.80 Å, 2 Ag at 2.54–2.55 Å
S ×4 at 0.7648 0.1860 0.5362; neighbours 2 C at 1.80 Å, 1 Ag at 2.56 Å
S ×4 at 0.6939 0.6341 0.0329; neighbours 3 O at 1.44 Å, 1 C at 1.83 Å
S ×4 at 0.1936 0.6272 0.3777; neighbours 3 O at 1.44 Å, 1 C at 1.83 Å
O ×4 at 0.0408 0.6350 0.3398; neighbours 1 S at 1.44 Å
O ×4 at 0.3035 0.6519 0.2936; neighbours 1 S at 1.45 Å, 1 Ag at 2.49 Å
O ×4 at 0.2244 0.8583 0.0041; neighbours 1 S at 1.45 Å
O ×4 at 0.4557 0.3582 0.9222; neighbours 1 S at 1.44 Å
O ×4 at 0.7174 0.8457 0.4085; neighbours 1 S at 1.45 Å
O ×4 at 0.8110 0.6535 0.1166; neighbours 1 S at 1.45 Å, 1 Ag at 2.46 Å
F ×4 at 0.6984 0.9781 0.6297; neighbours 1 C at 1.33 Å
F ×4 at 0.8649 0.4869 0.5516; neighbours 1 C at 1.33 Å
F ×4 at 0.1968 0.5204 0.2594; neighbours 1 C at 1.33 Å
F ×4 at 0.6349 0.4716 0.6001; neighbours 1 C at 1.34 Å
F ×4 at 0.8587 0.5367 0.9863; neighbours 1 C at 1.33 Å
F ×4 at 0.6254 0.5254 0.9419; neighbours 1 C at 1.33 Å
Volume 262.9 Å³ per formula unit, formation energy -340 kcal/mol